Crystal structures (computed, ±1.2 kcal/mol per atom)

### La20Os12C13
Space group P2/m (No. 10), 45 atoms in the conventional cell
Cell: a = 6.783 Å, b = 15.843 Å, c = 9.146 Å, β = 90.01 °
La ×2 at 0.7698 0.0000 0.2603
La ×2 at 0.7498 0.5000 0.7456
La ×4 at 0.7486 0.3730 0.1263
La ×4 at 0.7712 0.8799 0.6208
La ×2 at 0.0000 0.3339 0.5000
La ×2 at 0.0000 0.8328 0.0000
La ×2 at 0.5000 0.1651 0.0000
La ×2 at 0.5000 0.6684 0.5000
Os ×2 at 0.7495 0.0000 0.9041
Os ×2 at 0.7498 0.5000 0.4009
Os ×4 at 0.7471 0.2024 0.2974
Os ×4 at 0.7522 0.7002 0.7999
C ×1 at 0.0000 0.5000 0.5000
C ×1 at 0.0000 0.0000 0.0000
C ×4 at 0.9992 0.2500 0.2503
C ×1 at 0.5000 0.5000 0.5000
C ×1 at 0.5000 0.0000 0.0000
C ×4 at 0.4957 0.2500 0.2488
C ×1 at 0.0000 0.0000 0.5000
Volume 982.9 Å³ per formula unit, formation energy -194 kcal/mol

---

### YP3O9
Space group P2_1/m (No. 11), 52 atoms in the conventional cell
Cell: a = 6.967 Å, b = 9.673 Å, c = 10.969 Å, β = 91.81 °
Y ×2 at 0.6712 0.7500 0.4637
Y ×2 at 0.1881 0.2500 0.0178
P ×2 at 0.3228 0.7500 0.8953
P ×2 at 0.8166 0.2500 0.6270
P ×4 at 0.1724 0.4664 0.2841
P ×4 at 0.7655 0.5096 0.2329
O ×4 at 0.6501 0.3746 0.1971
O ×4 at 0.2029 0.6281 0.2771
O ×2 at 0.8743 0.2500 0.0575
O ×2 at 0.9879 0.7500 0.4227
O ×2 at 0.5113 0.2500 0.0169
O ×2 at 0.3500 0.7500 0.4608
O ×4 at 0.2188 0.0899 0.1632
O ×4 at 0.8287 0.9166 0.1223
O ×4 at 0.2716 0.0906 0.3944
O ×4 at 0.9484 0.0505 0.3059
O ×4 at 0.6474 0.9139 0.3202
Volume 184.7 Å³ per formula unit, formation energy -859 kcal/mol

---

### SmScSi
Space group I4/mmm (No. 139), 12 atoms in the conventional cell
Cell: a = 4.241 Å, c = 15.577 Å
Sm ×4 at 0.5000 0.5000 0.8229
Sc ×4 at 0.5000 0.0000 0.5000
Si ×4 at 0.0000 0.0000 0.8758
Volume 70.1 Å³ per formula unit, formation energy -48 kcal/mol

---

### Mn3Sb
Space group P6_3/mmc (No. 194), 8 atoms in the conventional cell
Cell: a = 5.715 Å, c = 4.599 Å
Mn ×6 at 0.3227 0.1614 0.7500
Sb ×2 at 0.6667 0.3333 0.2500
Volume 65.0 Å³ per formula unit, formation energy -2 kcal/mol

---

### SrIn4
Space group C2/m (No. 12), 20 atoms in the conventional cell
Cell: a = 11.997 Å, b = 5.083 Å, c = 9.857 Å, β = 114.78 °
Sr ×4 at 0.6615 0.5000 0.2105
In ×4 at 0.3387 0.5000 0.1417
In ×4 at 0.4313 0.0000 0.5970
In ×4 at 0.5724 0.0000 0.9179
In ×4 at 0.1504 0.0000 0.5579
Volume 136.4 Å³ per formula unit, formation energy -41 kcal/mol

---

### BaDyCuTe3
Space group Cmcm (No. 63), 24 atoms in the conventional cell
Cell: a = 4.400 Å, b = 14.701 Å, c = 11.262 Å
Ba ×4 at 0.0000 0.2507 0.2500
Dy ×4 at 0.5000 0.0000 0.5000
Cu ×4 at 0.0000 0.0325 0.7500
Te ×8 at 0.5000 0.3620 0.4411
Te ×4 at 0.0000 0.4286 0.7500
Volume 182.1 Å³ per formula unit, formation energy -210 kcal/mol

---

### Li3MnB2O6
Space group P2_1/c (No. 14), 48 atoms in the conventional cell
Cell: a = 6.023 Å, b = 7.869 Å, c = 10.561 Å, β = 111.15 °
Li ×4 at 0.2559 0.1993 0.3527
Li ×4 at 0.2023 0.7192 0.1743
Li ×4 at 0.9054 0.0414 0.0874
Mn ×4 at 0.4167 0.0672 0.6180
B ×4 at 0.9371 0.3796 0.1416
B ×4 at 0.6606 0.9084 0.8654
O ×4 at 0.1281 0.4740 0.1401
O ×4 at 0.2890 0.9534 0.4192
O ×4 at 0.0358 0.7292 0.2948
O ×4 at 0.7793 0.0567 0.8958
O ×4 at 0.3250 0.2870 0.5360
O ×4 at 0.5218 0.8659 0.7317
Volume 116.7 Å³ per formula unit, formation energy -671 kcal/mol

---

### Tm3SnC
Space group Pm-3m (No. 221), 5 atoms in the conventional cell
Cell: a = 4.766 Å
Tm ×3 at 0.0000 0.0000 0.5000
Sn ×1 at 0.5000 0.5000 0.5000
C ×1 at 0.0000 0.0000 0.0000
Volume 108.3 Å³ per formula unit, formation energy -94 kcal/mol